# Relaxed crystal structures (calculated, from a machine-learned potential, ±0.05 eV per atom)

### Mg14LaY
Space group P-4m2 (No. 115), 16 atoms in the conventional cell
Cell: a = 7.059 Å, c = 7.778 Å
La ×1 at 0.0000 0.0000 0.5000; neighbours 14 Mg at 3.28–3.89 Å
Y ×1 at 0.5000 0.5000 0.5000; neighbours 14 Mg at 3.24–3.89 Å
Mg ×1 at 0.5000 0.5000 0.0000; neighbours 8 Mg at 3.06 Å, 2 Y at 3.89 Å
Mg ×1 at 0.0000 0.0000 0.0000; neighbours 8 Mg at 3.11 Å, 2 La at 3.89 Å
Mg ×2 at 0.5000 0.0000 0.5250; neighbours 9 Mg at 3.21–3.31 Å, 2 Y at 3.53 Å, 2 La at 3.53 Å
Mg ×2 at 0.5000 0.0000 0.9473; neighbours 9 Mg at 3.06–3.28 Å
Mg ×8 at 0.2302 0.2758 0.7679; neighbours 8 Mg at 3.06–3.31 Å, 1 Y at 3.24 Å, 1 La at 3.28 Å
Volume 387.6 Å³ per formula unit, formation energy −0.80 eV per formula unit

---

### Mg6LaY
Space group R-3m (No. 166), 24 atoms in the conventional cell
Cell: a = 5.211 Å, c = 25.600 Å
La ×3 at 0.0000 0.0000 0.0000; neighbours 14 Mg at 3.21–3.70 Å
Y ×3 at 0.3333 0.6667 0.1667; neighbours 14 Mg at 3.14–3.67 Å
Mg ×6 at 0.3333 0.6667 0.2893; neighbours 1 Y at 3.14 Å, 4 Mg at 3.18–3.29 Å, 3 La at 3.21 Å
Mg ×6 at 0.0000 0.0000 0.1271; neighbours 4 Mg at 3.12–3.20 Å, 3 Y at 3.17 Å, 1 La at 3.25 Å
Mg ×6 at 0.0000 0.0000 0.2490; neighbours 8 Mg at 3.12–3.29 Å, 3 Y at 3.67 Å, 3 La at 3.70 Å
Volume 200.7 Å³ per formula unit, formation energy −1.00 eV per formula unit

---

### Mg2LaYb
Space group Fm-3m (No. 225), 16 atoms in the conventional cell
Cell: a = 7.871 Å
La ×4 at 0.5000 0.5000 0.5000; neighbours 8 Mg at 3.41 Å, 6 Yb at 3.94 Å
Yb ×4 at 0.5000 0.0000 0.5000; neighbours 8 Mg at 3.41 Å, 6 La at 3.94 Å
Mg ×8 at 0.2500 0.2500 0.2500; neighbours 4 Yb at 3.41 Å, 4 La at 3.41 Å
Volume 121.9 Å³ per formula unit, formation energy −0.46 eV per formula unit

---

### MgLa2Zn
Space group Fm-3m (No. 225), 16 atoms in the conventional cell
Cell: a = 7.677 Å
La ×8 at 0.2500 0.7500 0.2500; neighbours 4 Zn at 3.32 Å, 4 Mg at 3.32 Å, 6 La at 3.84 Å
Mg ×4 at 0.5000 0.5000 0.0000; neighbours 8 La at 3.32 Å
Zn ×4 at 0.5000 0.0000 0.0000; neighbours 8 La at 3.32 Å
Volume 113.1 Å³ per formula unit, formation energy −0.78 eV per formula unit

---

### SrLaMnMoO6
Space group Pc (No. 7), 20 atoms in the conventional cell
Cell: a = 5.597 Å, b = 5.715 Å, c = 9.732 Å, β = 124.49 °
Sr ×2 at 0.7583 0.7887 0.7530; neighbours 11 O at 2.47–3.36 Å
La ×2 at 0.2438 0.3015 0.7495; neighbours 10 O at 2.37–3.32 Å
Mn ×2 at 0.5000 0.2448 0.5011; neighbours 6 O at 2.12–2.22 Å
Mo ×2 at 0.0005 0.2453 0.0009; neighbours 6 O at 1.91–2.02 Å
O ×2 at 0.6686 0.2268 0.7585; neighbours 1 Mo at 2.02 Å, 1 Mn at 2.12 Å, 2 La at 2.37–3.30 Å, 2 Sr at 2.56–3.26 Å
O ×2 at 0.2377 0.9382 0.4590; neighbours 1 Mo at 1.91 Å, 1 Mn at 2.17 Å, 1 La at 2.47 Å, 2 Sr at 2.75–2.82 Å
O ×2 at 0.8576 0.9559 0.0479; neighbours 1 Mo at 2.00 Å, 1 Mn at 2.12 Å, 1 La at 2.43 Å, 2 Sr at 2.77 Å
O ×2 at 0.1624 0.4732 0.4566; neighbours 1 Mo at 2.01 Å, 1 Mn at 2.13 Å, 1 Sr at 2.49 Å, 2 La at 2.64–2.80 Å
O ×2 at 0.7600 0.4422 0.0321; neighbours 1 Mo at 1.91 Å, 1 Mn at 2.22 Å, 2 Sr at 2.53–3.36 Å, 2 La at 2.73–2.75 Å
O ×2 at 0.3111 0.7252 0.7414; neighbours 1 Mo at 1.98 Å, 1 Mn at 2.12 Å, 2 La at 2.46–3.32 Å, 2 Sr at 2.47–3.18 Å
Volume 128.3 Å³ per formula unit, formation energy −28.08 eV per formula unit

---

### LaMnN3
Space group Cmcm (No. 63), 20 atoms in the conventional cell
Cell: a = 4.010 Å, b = 12.198 Å, c = 5.302 Å
La ×4 at 0.0000 0.6258 0.2500; neighbours 12 N at 2.56–3.42 Å
Mn ×4 at 0.5000 0.5957 0.7500; neighbours 4 N at 1.77–1.84 Å
N ×8 at 0.1592 0.6967 0.7500; neighbours 1 N at 1.28 Å, 1 Mn at 1.84 Å, 4 La at 2.56–3.42 Å
N ×4 at 0.0000 0.0000 0.0000; neighbours 2 Mn at 1.77 Å, 4 La at 2.85 Å
Volume 64.8 Å³ per formula unit, formation energy −2.74 eV per formula unit

---

### LaMnN3
Space group P-1 (No. 2), 10 atoms in the conventional cell
Cell: a = 4.136 Å, b = 5.477 Å, c = 6.356 Å, α = 72.79 °, β = 80.22 °, γ = 78.39 °
La ×2 at 0.2384 0.1761 0.2460; neighbours 10 N at 2.48–3.24 Å
Mn ×2 at 0.6265 0.6113 0.3203; neighbours 4 N at 1.78–2.00 Å, 1 Mn at 2.42 Å
N ×2 at 0.2987 0.7318 0.0977; neighbours 1 N at 1.26 Å, 1 Mn at 2.00 Å, 4 La at 2.65–3.24 Å
N ×2 at 0.6556 0.2445 0.4527; neighbours 2 Mn at 1.92–1.95 Å, 3 La at 2.48–2.56 Å
N ×2 at 0.0022 0.2920 0.8419; neighbours 1 N at 1.26 Å, 1 Mn at 1.78 Å, 3 La at 2.76–3.15 Å
Volume 66.9 Å³ per formula unit, formation energy −3.16 eV per formula unit

---

### NaLa2Mn3O9
Space group P-3m1 (No. 164), 15 atoms in the conventional cell
Cell: a = 5.367 Å, c = 6.591 Å
Na ×1 at 0.0000 0.0000 0.0000; neighbours 12 O at 2.68–2.76 Å
La ×2 at 0.6667 0.3333 0.3238; neighbours 12 O at 2.64–2.69 Å
Mn ×1 at 0.0000 0.0000 0.5000; neighbours 6 O at 1.90 Å
Mn ×2 at 0.3333 0.6667 0.1629; neighbours 6 O at 1.89–1.92 Å
O ×3 at 0.5000 0.5000 0.0000; neighbours 2 Mn at 1.89 Å, 2 La at 2.64 Å, 2 Na at 2.68 Å
O ×6 at 0.1707 0.8293 0.3423; neighbours 2 Mn at 1.90–1.92 Å, 3 La at 2.67–2.69 Å, 1 Na at 2.76 Å
Volume 164.4 Å³ per formula unit, formation energy −39.23 eV per formula unit